Crystal structures (computed, from a machine-learned potential, ±3 kJ/mol per atom)

LuNb6Cl18
Space group R-3 (No. 148), 75 atoms in the conventional cell
Cell: a = 9.172 Å, c = 25.079 Å
Lu ×3 at 0.3333 0.6667 0.6667; neighbours 6 Cl at 2.59 Å
Nb ×18 at 0.7084 0.1727 0.8813; neighbours 5 Cl at 2.42–2.61 Å
Cl ×18 at 0.4807 0.0994 0.9441; neighbours 2 Nb at 2.42 Å
Cl ×18 at 0.9459 0.1916 0.8324; neighbours 2 Nb at 2.43 Å
Cl ×18 at 0.5803 0.7020 0.7257; neighbours 1 Lu at 2.59 Å, 1 Nb at 2.61 Å
Volume 609.1 Å³ per formula unit, formation energy -4037 kJ/mol

Li2FeP3O10
Space group P2_1/c (No. 14), 64 atoms in the conventional cell
Cell: a = 12.600 Å, b = 7.604 Å, c = 9.910 Å, β = 100.28 °
Li ×4 at 0.3002 0.3825 0.7194; neighbours 5 O at 1.98–2.39 Å
Li ×4 at 0.0659 0.1142 0.0537; neighbours 3 O at 1.84–2.00 Å
Fe ×4 at 0.3412 0.8197 0.3669; neighbours 6 O at 1.89–2.15 Å
P ×4 at 0.4453 0.5583 0.1799; neighbours 4 O at 1.50–1.63 Å
P ×4 at 0.2457 0.4097 0.0497; neighbours 4 O at 1.49–1.60 Å
P ×4 at 0.1828 0.7851 0.0603; neighbours 4 O at 1.50–1.64 Å
O ×4 at 0.4183 0.6762 0.0567; neighbours 1 P at 1.50 Å, 1 Fe at 1.96 Å
O ×4 at 0.4411 0.9911 0.2988; neighbours 1 P at 1.50 Å, 1 Fe at 2.01 Å, 1 Li at 2.05 Å
O ×4 at 0.4209 0.6302 0.3124; neighbours 1 P at 1.50 Å, 1 Fe at 1.89 Å
O ×4 at 0.3613 0.3937 0.1476; neighbours 2 P at 1.60–1.63 Å, 1 Li at 2.39 Å
O ×4 at 0.2557 0.8706 0.1801; neighbours 1 P at 1.51 Å, 1 Li at 1.98 Å, 1 Fe at 2.01 Å
O ×4 at 0.2627 0.0609 0.4058; neighbours 1 P at 1.50 Å, 1 Li at 2.03 Å, 1 Fe at 2.15 Å
O ×4 at 0.2229 0.6977 0.4259; neighbours 1 P at 1.51 Å, 1 Fe at 1.93 Å
O ×4 at 0.1862 0.5753 0.0984; neighbours 2 P at 1.58–1.64 Å
O ×4 at 0.1904 0.2470 0.0831; neighbours 1 P at 1.49 Å, 2 Li at 1.84–2.01 Å
O ×4 at 0.0694 0.8512 0.0481; neighbours 1 P at 1.50 Å, 2 Li at 1.84–2.00 Å
Volume 233.6 Å³ per formula unit, formation energy -3716 kJ/mol

LiFeSiO4
Space group Pna2_1 (No. 33), 28 atoms in the conventional cell
Cell: a = 11.006 Å, b = 6.027 Å, c = 4.948 Å
Li ×4 at 0.4179 0.7045 0.7433; neighbours 4 O at 1.93–1.99 Å
Fe ×4 at 0.3360 0.9645 0.2451; neighbours 4 O at 1.86–1.89 Å
Si ×4 at 0.3308 0.4614 0.2492; neighbours 4 O at 1.63 Å
O ×4 at 0.4119 0.2411 0.1818; neighbours 1 Si at 1.63 Å, 1 Fe at 1.89 Å, 1 Li at 1.93 Å
O ×4 at 0.3966 0.6855 0.1354; neighbours 1 Si at 1.63 Å, 1 Fe at 1.89 Å, 1 Li at 1.96 Å
O ×4 at 0.3147 0.4818 0.5751; neighbours 1 Si at 1.63 Å, 1 Fe at 1.86 Å, 1 Li at 1.95 Å
O ×4 at 0.3047 0.9407 0.6159; neighbours 1 Si at 1.63 Å, 1 Fe at 1.87 Å, 1 Li at 1.99 Å
Volume 82.1 Å³ per formula unit, formation energy -1641 kJ/mol

MnSbO4
Space group Cmmm (No. 65), 12 atoms in the conventional cell
Cell: a = 6.405 Å, b = 6.988 Å, c = 2.988 Å
Mn ×2 at 0.0000 0.0000 0.0000; neighbours 6 O at 1.93–2.20 Å
Sb ×2 at 0.5000 0.0000 0.5000; neighbours 6 O at 1.97 Å
O ×4 at 0.1909 0.0000 0.5000; neighbours 2 Mn at 1.93 Å, 1 Sb at 1.98 Å
O ×4 at 0.5000 0.1845 0.0000; neighbours 2 Sb at 1.97 Å, 1 Mn at 2.20 Å
Volume 66.9 Å³ per formula unit, formation energy -1065 kJ/mol